## Lowest-energy products of mixtures of solids, 0 K (computed, from a machine-learned potential)

CaS + TiS2: no products of lower energy found

DyCl3 + HfCl4: no products of lower energy found

Sb2O5 + Ce2O3 ⟶ 2 CeO2 + 2 SbO2
Formation energies (eV): Sb2O5 -10.552; Ce2O3 -18.759; CeO2 -11.436; SbO2 -4.780.
ΔE = 2×(-11.436) + 2×(-4.780) − 1×(-10.552) − 1×(-18.759) ≈ -3.12 ± 0.2 eV

Er2Te3 + 6 Rb ⟶ 2 Er + 3 Rb2Te
Formation energies (eV): Er2Te3 -8.26; Rb 0.00; Er 0.00; Rb2Te -3.52.
ΔE = 2×(0.00) + 3×(-3.52) − 1×(-8.26) − 6×(0.00) = -2.30 ± 0.4 eV

2 PbO2 + Tm2O3 ⟶ Pb2Tm2O7
Formation energies (eV): PbO2 -2.815; Tm2O3 -19.699; Pb2Tm2O7 -25.771.
ΔE = 1×(-25.771) − 2×(-2.815) − 1×(-19.699) ≈ -0.44 ± 0.18 eV

2 PF5 + 5 Mg ⟶ 2 P + 5 MgF2
Formation energies (eV): PF5 -16.811; Mg 0.000; P 0.000; MgF2 -11.684.
ΔE = 2×(0.000) + 5×(-11.684) − 2×(-16.811) − 5×(0.000) ≈ -24.80 ± 0.3 eV

LuBr3 + MgBr2: no products of lower energy found

ZrBr4 + CuBr2: no products of lower energy found

---

## CaR2S4 (Pnma), R = Ho, Er, Tm and Lu (±0.03 eV per atom)

- CaHo2S4: a 12.902 Å, b 3.871 Å, c 12.989 Å, R–S distance 2.69 Å, formation energy from the elements -16.91 eV per formula unit
- CaEr2S4: a 12.859 Å, b 3.860 Å, c 12.963 Å, R–S distance 2.68 Å, formation energy from the elements -16.98 eV per formula unit
- CaTm2S4: a 12.819 Å, b 3.844 Å, c 12.936 Å, R–S distance 2.66 Å, formation energy from the elements -16.86 eV per formula unit
- CaLu2S4: a 12.719 Å, b 3.812 Å, c 12.883 Å, R–S distance 2.64 Å, formation energy from the elements -16.81 eV per formula unit

---

## Ca10P6SO24 polymorphs (±6 kcal/mol)

A) P-3, 522.5 Å³ per formula unit, relative energy 0.0 kcal/mol
   Ca: 6 to 9 O at 2.32–3.06 Å, 0 to 1 S at 2.90 Å
   P: 4 O at 1.53 Å
   S: 6 Ca at 2.90 Å
   O: 1 P at 1.53 Å, 3 Ca at 2.32–3.06 Å

B) P2_1/c, 526.9 Å³ per formula unit, relative energy 6.6 kcal/mol
   Ca: 6 to 9 O at 2.27–3.14 Å, 0 to 1 S at 2.88–2.93 Å
   P: 4 O at 1.53–1.55 Å
   S: 6 Ca at 2.88–2.93 Å
   O: 1 P at 1.53–1.55 Å, 3 Ca at 2.27–3.14 Å

---

## Lowest-energy products of mixtures of solids, 0 K

CaS + Co2S3: no products of lower energy found

3 TiBr4 + 4 Pm -> 3 Ti + 4 PmBr3
Formation energies (kcal/mol): TiBr4 -144.8; Pm 0.0; Ti 0.0; PmBr3 -190.3.
ΔE = 3×(0.0) + 4×(-190.3) − 3×(-144.8) − 4×(0.0) ≈ -327 ± 9 kcal/mol

LuCl3 + W: no products of lower energy found

---

CaS + HgS: no products of lower energy found
2 PbBr2 + RbBr -> RbPb2Br5   -0.24 ± 0.06 eV
SnSe + CaSe: no products of lower energy found
PtCl2 + 2 Rb -> Pt + 2 RbCl   -7.67 ± 0.1 eV
Tb2S3 + CeS2: no products of lower energy found
Dy2O3 + La: no products of lower energy found
5 UCl6 + 6 Nb -> Nb3Cl7 + Nb3Cl8 + 5 UCl3   -20.69 ± 0.8 eV
2 PuSe2 + Sn -> Pu2Se3 + SnSe   -0.73 ± 0.3 eV

---

CaS + PtS: no products of lower energy found

Zr3N4 + GdN: no products of lower energy found

SbCl3 + Nd → Sb + NdCl3
Formation energies (eV): SbCl3 -4.05; Nd 0.00; Sb 0.00; NdCl3 -10.75.
ΔE = 1×(0.00) + 1×(-10.75) − 1×(-4.05) − 1×(0.00) = -6.70 ± 0.1 eV

10 B2O3 + 30 Sr → 3 SrB6 + 24 SrO + Sr3B2O6
Formation energies (eV): B2O3 -13.420; Sr 0.000; SrB6 -3.456; SrO -6.148; Sr3B2O6 -35.344.
ΔE = 3×(-3.456) + 24×(-6.148) + 1×(-35.344) − 10×(-13.420) − 30×(0.000) ≈ -59.06 ± 0.8 eV

CeBr3 + Cu: no products of lower energy found

MgF2 + CoF2: no products of lower energy found

ThS2 + Ag: no products of lower energy found

3 ReF7 + 7 Er → 3 Re + 7 ErF3
Formation energies (eV): ReF7 -15.410; Er 0.000; Re 0.000; ErF3 -17.693.
ΔE = 3×(0.000) + 7×(-17.693) − 3×(-15.410) − 7×(0.000) ≈ -77.62 ± 0.6 eV